Crystal structures (computed, ±1.2 kcal/mol per atom)

### Mn9Ir2N9
Space group P2_1/c (No. 14), 80 atoms in the conventional cell
Cell: a = 6.459 Å, b = 7.813 Å, c = 17.420 Å, β = 103.41 °
Mn ×4 at 0.4912 0.8715 0.0585; neighbours 5 N at 1.96–2.12 Å, 1 Mn at 2.80 Å
Mn ×4 at 0.6098 0.1187 0.5643; neighbours 5 N at 1.96–2.75 Å, 3 Mn at 2.64–2.73 Å
Mn ×4 at 0.7318 0.8319 0.7219; neighbours 5 N at 1.93–2.72 Å, 2 Ir at 2.62–2.69 Å, 1 Mn at 2.71 Å
Mn ×4 at 0.8396 0.3376 0.7264; neighbours 4 N at 1.95–2.03 Å, 1 Ir at 2.61 Å, 3 Mn at 2.71–2.77 Å
Mn ×4 at 0.6876 0.4233 0.8877; neighbours 4 N at 1.98–2.04 Å, 3 Mn at 2.56–2.73 Å, 1 Ir at 2.61 Å
Mn ×4 at 0.8279 0.1210 0.8512; neighbours 4 N at 1.85–2.06 Å, 4 Mn at 2.52–2.77 Å, 2 Ir at 2.59–2.66 Å
Mn ×4 at 0.0199 0.1276 0.6319; neighbours 4 N at 1.91–2.05 Å, 5 Mn at 2.56–2.79 Å, 1 Ir at 2.71 Å
Mn ×4 at 0.3259 0.3240 0.6052; neighbours 4 N at 1.93–2.20 Å, 4 Mn at 2.63–2.80 Å, 1 Ir at 2.68 Å
Mn ×4 at 0.8906 0.4414 0.5599; neighbours 4 N at 1.90–2.04 Å, 2 Mn at 2.52–2.79 Å
Ir ×4 at 0.5295 0.1219 0.7227; neighbours 3 N at 1.96–2.05 Å, 6 Mn at 2.59–2.69 Å
Ir ×4 at 0.8706 0.8247 0.5663; neighbours 3 N at 1.98–2.18 Å, 2 Mn at 2.66–2.71 Å
N ×4 at 0.5919 0.3780 0.5654; neighbours 5 Mn at 2.02–2.10 Å
N ×4 at 0.5387 0.2090 0.8342; neighbours 4 Mn at 1.95–2.04 Å, 1 Ir at 2.05 Å
N ×4 at 0.8150 0.0228 0.9488; neighbours 5 Mn at 1.89–2.12 Å
N ×4 at 0.5313 0.8750 0.5484; neighbours 4 Mn at 1.96–2.03 Å, 1 Ir at 2.18 Å
N ×4 at 0.7741 0.1072 0.6744; neighbours 4 Mn at 1.91–2.34 Å, 1 Ir at 1.96 Å
N ×4 at 0.0723 0.3770 0.6672; neighbours 6 Mn at 2.03–2.20 Å
N ×4 at 0.0404 0.2479 0.8229; neighbours 3 Mn at 1.85–2.00 Å, 1 Ir at 1.98 Å
N ×4 at 0.1766 0.1230 0.5508; neighbours 4 Mn at 1.92–2.75 Å, 1 Ir at 2.03 Å
N ×4 at 0.2414 0.0180 0.7089; neighbours 4 Mn at 1.92–2.72 Å, 1 Ir at 1.99 Å
Volume 213.8 Å³ per formula unit, formation energy 14 kcal/mol

### Tm2NiAs2
Space group P6_3/mmc (No. 194), 10 atoms in the conventional cell
Cell: a = 4.053 Å, c = 13.787 Å
Tm ×4 at 0.3333 0.6667 0.8826; neighbours 6 As at 2.85–2.97 Å, 3 Ni at 2.97 Å, 10 Tm at 3.66–4.05 Å
Ni ×2 at 0.0000 0.0000 0.7500; neighbours 3 As at 2.34 Å, 6 Tm at 2.97 Å
As ×2 at 0.0000 0.0000 0.0000; neighbours 6 Tm at 2.85 Å
As ×2 at 0.3333 0.6667 0.2500; neighbours 3 Ni at 2.34 Å, 6 Tm at 2.97 Å
Volume 98.1 Å³ per formula unit, formation energy -160 kcal/mol
Same arrangement of atoms: Zr2NiAs2, Yb2NiAs2, Ho2NiAs2

### MnOs2Al
Space group Fm-3m (No. 225), 16 atoms in the conventional cell
Cell: a = 5.962 Å
Mn ×4 at 0.0000 0.0000 0.5000; neighbours 8 Os at 2.58 Å, 6 Al at 2.98 Å
Al ×4 at 0.0000 0.0000 0.0000; neighbours 8 Os at 2.58 Å, 6 Mn at 2.98 Å
Os ×8 at 0.2500 0.7500 0.2500; neighbours 4 Al at 2.58 Å, 4 Mn at 2.58 Å, 6 Os at 2.98 Å
Volume 53.0 Å³ per formula unit, formation energy -20 kcal/mol
Same arrangement of atoms: HfMnRh2, NaAuCd2, Pd2CuGa, YbPd2Sb

### ZnLaFeTiO6
Space group Pc (No. 7), 20 atoms in the conventional cell
Cell: a = 5.337 Å, b = 5.651 Å, c = 9.286 Å, β = 124.90 °
La ×2 at 0.2345 0.3018 0.2502; neighbours 12 O at 2.38–3.39 Å
Ti ×2 at 0.4917 0.7816 0.4976; neighbours 6 O at 1.81–2.24 Å
Zn ×2 at 0.7331 0.6548 0.2508; neighbours 4 O at 1.97–2.24 Å
Fe ×2 at 0.9951 0.7698 0.0052; neighbours 6 O at 1.92–2.23 Å
O ×2 at 0.3739 0.2748 0.7524; neighbours 1 Zn at 1.97 Å, 1 Ti at 2.01 Å, 1 Fe at 2.03 Å, 2 La at 2.50–3.34 Å
O ×2 at 0.1535 0.4407 0.9486; neighbours 1 Zn at 2.00 Å, 1 Ti at 2.03 Å, 1 Fe at 2.23 Å, 2 La at 2.57–2.69 Å
O ×2 at 0.7488 0.4427 0.5499; neighbours 1 Fe at 1.99 Å, 1 Zn at 1.99 Å, 1 Ti at 2.24 Å, 2 La at 2.60–2.68 Å
O ×2 at 0.6795 0.7392 0.7457; neighbours 1 Ti at 1.93 Å, 1 Fe at 2.01 Å, 1 Zn at 2.24 Å, 2 La at 2.41–2.95 Å
O ×2 at 0.8314 0.9507 0.5390; neighbours 1 Ti at 1.88 Å, 1 Fe at 1.92 Å, 2 La at 2.38–3.39 Å
O ×2 at 0.2584 0.9629 0.9605; neighbours 1 Ti at 1.81 Å, 1 Fe at 2.00 Å, 2 La at 2.40–3.36 Å
Volume 114.8 Å³ per formula unit, formation energy -624 kcal/mol

Crystal structure (±0.03 eV per atom)

Na30Mg8Nb16Si27S9O144
Space group P1 (No. 1), 234 atoms in the conventional cell
Cell: a = 8.853 Å, b = 15.381 Å, c = 21.989 Å, α = 89.79 °, β = 89.74 °, γ = 89.86 °
Na: neighbours 4 to 8 O at 2.19–3.04 Å
Mg: neighbours 5 to 6 O at 1.91–2.52 Å
Nb: neighbours 6 O at 1.84–2.24 Å
Si: neighbours 4 O at 1.54–1.72 Å
S: neighbours 4 O at 1.43–1.52 Å
O: neighbours 0 to 1 S at 1.43–1.52 Å, 0 to 1 Mg at 1.91–2.52 Å, 0 to 3 Na at 2.19–3.04 Å, 0 to 1 Si at 1.54–1.72 Å, 0 to 1 Nb at 1.84–2.24 Å
Volume 2993.9 Å³ per formula unit, formation energy -620.69 eV per formula unit